## Relaxed crystal structure (calculated, from a machine-learned potential, ±0.05 eV/atom)

### KMg6Cd
Space group Amm2 (No. 38), 16 atoms in the conventional cell
Cell: a = 5.213 Å, b = 6.529 Å, c = 12.130 Å
K ×2 at 0.5000 0.0000 0.1833; neighbours 2 Cd at 3.29 Å, 10 Mg at 3.32–3.51 Å
Mg ×4 at 0.5000 0.2552 0.4258; neighbours 8 Mg at 3.18–3.33 Å, 1 Cd at 3.19 Å, 2 K at 3.38–3.51 Å
Mg ×4 at 0.0000 0.7433 0.0757; neighbours 7 Mg at 3.14–3.52 Å, 2 Cd at 3.18 Å, 2 K at 3.36 Å
Mg ×2 at 0.0000 0.0000 0.3524; neighbours 8 Mg at 3.14–3.29 Å, 2 K at 3.32 Å
Mg ×2 at 0.0000 0.5000 0.3205; neighbours 10 Mg at 3.29–3.52 Å, 2 Cd at 3.33 Å
Cd ×2 at 0.5000 0.5000 0.1496; neighbours 8 Mg at 3.18–3.33 Å, 2 K at 3.29 Å
Volume 206.4 Å³ per formula unit, formation energy 0.149 eV/atom